Relaxed crystal structures (computed, ±6 kJ/mol per atom)

### RbAsO3
Space group Amm2 (No. 38), 10 atoms in the conventional cell
Cell: a = 3.047 Å, b = 7.028 Å, c = 7.112 Å
Rb ×2 at 0.0000 0.5000 0.4559
As ×2 at 0.5000 0.5000 0.9097
O ×2 at 0.0000 0.5000 0.0503
O ×4 at 0.5000 0.6986 0.7913
Volume 76.2 Å³ per formula unit, formation energy -777 kJ/mol

---

### UAuSi
Space group C2/m (No. 12), 12 atoms in the conventional cell
Cell: a = 10.409 Å, b = 4.203 Å, c = 6.946 Å, β = 129.90 °
U ×4 at 0.9382 0.5000 0.6921
Si ×4 at 0.6478 0.5000 0.6851
Au ×4 at 0.8281 0.0000 0.9042
Volume 58.3 Å³ per formula unit, formation energy -120 kJ/mol

---

### BeNdO3
Space group Pm-3m (No. 221), 5 atoms in the conventional cell
Cell: a = 3.591 Å
Nd ×1 at 0.0000 0.0000 0.0000
Be ×1 at 0.5000 0.5000 0.5000
O ×3 at 0.5000 0.5000 0.0000
Volume 46.3 Å³ per formula unit, formation energy -1338 kJ/mol

---

### MgSi2
Space group P-1 (No. 2), 12 atoms in the conventional cell
Cell: a = 3.814 Å, b = 5.927 Å, c = 10.316 Å, α = 83.11 °, β = 88.61 °, γ = 71.50 °
Mg ×2 at 0.4312 0.4925 0.8522
Mg ×2 at 0.6747 0.1584 0.3957
Si ×2 at 0.9443 0.8142 0.0126
Si ×2 at 0.6670 0.1858 0.6559
Si ×2 at 0.4968 0.9576 0.8405
Si ×2 at 0.9574 0.5531 0.3832
Volume 54.9 Å³ per formula unit, formation energy 41 kJ/mol

---

### V3P4O14
Space group P-1 (No. 2), 42 atoms in the conventional cell
Cell: a = 5.172 Å, b = 6.470 Å, c = 14.845 Å, α = 90.50 °, β = 99.56 °, γ = 106.38 °
V ×2 at 0.2638 0.2989 0.4133
V ×2 at 0.2120 0.6824 0.1641
V ×2 at 0.3968 0.9315 0.6824
P ×2 at 0.0866 0.1547 0.1959
P ×2 at 0.2612 0.3967 0.6876
P ×2 at 0.2815 0.1811 0.9478
P ×2 at 0.1929 0.7962 0.4604
O ×2 at 0.7061 0.9828 0.7824
O ×2 at 0.5461 0.2975 0.9160
O ×2 at 0.2102 0.3739 0.1690
O ×2 at 0.4492 0.2558 0.7171
O ×2 at 0.3451 0.6280 0.4637
O ×2 at 0.4258 0.6231 0.6673
O ×2 at 0.7009 0.9003 0.9610
O ×2 at 0.9755 0.1695 0.2885
O ×2 at 0.1687 0.9779 0.8685
O ×2 at 0.3253 0.9898 0.4084
O ×2 at 0.1157 0.2973 0.5861
O ×2 at 0.8562 0.1395 0.4460
O ×2 at 0.9119 0.6792 0.0770
O ×2 at 0.9611 0.6114 0.2608
Volume 234.6 Å³ per formula unit, formation energy -4974 kJ/mol

---

### Na3LaSn3P6O24
Space group P1 (No. 1), 111 atoms in the conventional cell
Cell: a = 8.679 Å, b = 8.701 Å, c = 22.434 Å, α = 90.08 °, β = 90.04 °, γ = 119.62 °
Na: neighbours 6 to 8 O at 2.23–3.02 Å
La: neighbours 7 O at 2.23–3.26 Å
Sn: neighbours 6 O at 1.97–2.11 Å
P: neighbours 4 O at 1.50–1.58 Å
O: neighbours 1 P at 1.50–1.58 Å, 0 to 1 La at 2.23–3.26 Å, 0 to 2 Na at 2.23–3.02 Å, 0 to 1 Sn at 1.97–2.11 Å
Volume 490.9 Å³ per formula unit, formation energy -9016 kJ/mol

---

### MnO2
Space group Imm2 (No. 44), 12 atoms in the conventional cell
Cell: a = 2.783 Å, b = 8.987 Å, c = 4.736 Å
Mn ×4 at 0.5000 0.6386 0.9397
O ×2 at 0.5000 0.5000 0.6673
O ×4 at 0.0000 0.7505 0.8003
O ×2 at 0.0000 0.5000 0.1028
Volume 29.6 Å³ per formula unit, formation energy -468 kJ/mol

---

### YbLuIn2
Space group Fm-3m (No. 225), 16 atoms in the conventional cell
Cell: a = 7.422 Å
Yb ×4 at 0.5000 0.0000 0.0000
Lu ×4 at 0.5000 0.5000 0.0000
In ×8 at 0.2500 0.7500 0.7500
Volume 102.2 Å³ per formula unit, formation energy -192 kJ/mol